Crystal structures of Na3LaAs2O8 (computed, from a machine-learned potential, ±2 kcal/mol)

a) Pca2_1, 190.2 Å³ per formula unit, relative energy 0.0 kcal/mol; a = 14.181 Å, b = 5.546 Å, c = 19.345 Å
   Na: 6 O at 2.24–2.97 Å
   La: 8 O at 2.41–2.97 Å
   As: 4 O at 1.67–1.70 Å
   O: 1 As at 1.67–1.70 Å, 1 to 4 Na at 2.24–2.97 Å, 0 to 2 La at 2.41–2.97 Å

b) P1, 191.0 Å³ per formula unit, relative energy 6.4 kcal/mol; a = 5.511 Å, b = 5.558 Å, c = 6.916 Å, α = 85.6 °, β = 85.4 °, γ = 64.9 °
   Na: 5 to 6 O at 2.25–2.71 Å
   La: 8 O at 2.44–3.00 Å
   As: 4 O at 1.67–1.69 Å
   O: 1 As at 1.67–1.69 Å, 1 to 3 Na at 2.25–2.71 Å, 1 La at 2.44–3.00 Å

---

Crystal structures of Na3LaScP3O12 (±3 kcal/mol)

1) P1, 260.8 Å³ per formula unit, energy above the lowest 2.3 kcal/mol; a = 8.898 Å, b = 9.208 Å, c = 12.735 Å, α = 89.4 °, β = 88.6 °, γ = 89.6 °
   Na: 6 to 9 O at 2.17–3.04 Å
   La: 7 to 9 O at 2.24–2.98 Å
   Sc: 6 O at 1.98–2.21 Å
   P: 4 O at 1.51–1.57 Å
   O: 1 P at 1.51–1.57 Å, 0 to 3 Na at 2.17–3.04 Å, 0 to 2 La at 2.24–2.98 Å, 0 to 1 Sc at 1.98–2.21 Å

2) P1, 263.1 Å³ per formula unit, energy above the lowest 0.0 kcal/mol; a = 9.028 Å, b = 9.138 Å, c = 22.007 Å, α = 89.8 °, β = 89.8 °, γ = 60.4 °
   Na: 5 to 8 O at 2.18–3.02 Å
   La: 7 to 8 O at 2.24–3.06 Å
   Sc: 6 O at 1.97–2.21 Å
   P: 4 O at 1.51–1.58 Å
   O: 1 P at 1.51–1.58 Å, 0 to 3 Na at 2.18–3.02 Å, 0 to 2 La at 2.24–3.06 Å, 0 to 1 Sc at 1.97–2.21 Å

---

Crystal structures of Na3LaSnSiP2O12

a) Cc, 259.9 Å³ per formula unit, energy above the lowest 0.0 kcal/mol
   Na: 5 to 8 O at 2.16–3.03 Å
   La: 7 to 8 O at 2.22–2.99 Å
   Si: 4 O at 1.59–1.69 Å
   Sn: 6 O at 1.99–2.12 Å
   P: 4 O at 1.49–1.58 Å
   O: 0 to 1 P at 1.49–1.58 Å, 0 to 3 Na at 2.16–3.03 Å, 0 to 2 La at 2.22–2.99 Å, 0 to 1 Si at 1.59–1.69 Å, 0 to 1 Sn at 1.99–2.12 Å

b) Cc, 270.8 Å³ per formula unit, energy above the lowest 10.6 kcal/mol
   Na: 6 to 8 O at 2.25–3.03 Å
   La: 6 O at 2.19–2.48 Å
   Si: 4 O at 1.58–1.66 Å
   Sn: 6 O at 2.00–2.26 Å
   P: 4 O at 1.51–1.57 Å
   O: 0 to 1 Si at 1.58–1.66 Å, 0 to 3 Na at 2.25–3.03 Å, 0 to 1 La at 2.19–2.48 Å, 0 to 1 P at 1.51–1.57 Å, 0 to 1 Sn at 2.00–2.26 Å

---

Crystal structures of Na3LaTaSi2PO12 (±7 meV/atom)

a) Cc, 262.7 Å³ per formula unit, relative energy 0 meV/atom
   Na: 4 to 7 O at 2.19–3.02 Å
   La: 7 to 8 O at 2.21–3.36 Å
   Ta: 6 O at 1.91–2.16 Å
   Si: 4 O at 1.57–1.71 Å
   P: 4 O at 1.49–1.58 Å
   O: 0 to 1 Si at 1.57–1.71 Å, 0 to 1 Ta at 1.91–2.16 Å, 0 to 3 Na at 2.19–3.02 Å, 0 to 2 La at 2.21–3.36 Å, 0 to 1 P at 1.49–1.58 Å
b) P1, 266.3 Å³ per formula unit, relative energy 1 meV/atom
   Na: 4 to 8 O at 2.19–2.97 Å
   La: 7 O at 2.23–3.38 Å
   Ta: 6 O at 1.92–2.06 Å
   Si: 4 O at 1.58–1.71 Å
   P: 4 O at 1.49–1.58 Å
   O: 0 to 1 P at 1.49–1.58 Å, 0 to 3 Na at 2.19–2.97 Å, 0 to 1 La at 2.23–3.38 Å, 0 to 1 Si at 1.58–1.71 Å, 0 to 1 Ta at 1.92–2.06 Å